## Relaxed crystal structure (computed, ±0.03 eV/atom)

### Li5V3P8O29
Space group Cc (No. 9), 180 atoms in the conventional cell
Cell: a = 16.522 Å, b = 9.669 Å, c = 14.173 Å, β = 92.20 °
Li ×4 at 0.0309 0.2463 0.0520; neighbours 4 O at 1.86–2.45 Å
Li ×4 at 0.0962 0.1744 0.5534; neighbours 3 O at 1.92–1.95 Å
Li ×4 at 0.6735 0.4204 0.4566; neighbours 4 O at 1.95–2.17 Å
Li ×4 at 0.8952 0.2013 0.9328; neighbours 4 O at 1.89–2.24 Å
Li ×4 at 0.9529 0.2678 0.4436; neighbours 4 O at 1.84–2.05 Å
V ×4 at 0.9987 0.5739 0.7693; neighbours 6 O at 1.80–1.99 Å
V ×4 at 0.2220 0.2300 0.7406; neighbours 6 O at 1.76–2.02 Å
V ×4 at 0.7811 0.2219 0.7466; neighbours 6 O at 1.72–2.01 Å
P ×4 at 0.0540 0.2757 0.8381; neighbours 4 O at 1.48–1.60 Å
P ×4 at 0.1176 0.1901 0.3468; neighbours 4 O at 1.49–1.61 Å
P ×4 at 0.1512 0.5151 0.6357; neighbours 4 O at 1.46–1.66 Å
P ×4 at 0.6525 0.4374 0.6640; neighbours 4 O at 1.48–1.59 Å
P ×4 at 0.3525 0.4439 0.8233; neighbours 4 O at 1.47–1.61 Å
P ×4 at 0.8842 0.1930 0.1518; neighbours 4 O at 1.48–1.59 Å
P ×4 at 0.8298 0.5077 0.8690; neighbours 4 O at 1.48–1.61 Å
P ×4 at 0.9541 0.2873 0.6636; neighbours 4 O at 1.49–1.59 Å
O ×4 at 0.9901 0.2491 0.5726; neighbours 1 P at 1.49 Å, 2 Li at 1.92 Å
O ×4 at 0.0462 0.2889 0.3534; neighbours 1 P at 1.52 Å, 1 V at 1.93 Å, 1 Li at 2.05 Å
O ×4 at 0.6011 0.5972 0.2540; neighbours 2 P at 1.59 Å
O ×4 at 0.1139 0.1193 0.0760; neighbours 1 P at 1.48 Å, 2 Li at 1.86–2.03 Å
O ×4 at 0.0564 0.4343 0.8240; neighbours 1 P at 1.55 Å, 1 V at 1.81 Å
O ×4 at 0.1380 0.2130 0.8394; neighbours 1 P at 1.51 Å, 1 V at 2.02 Å, 1 Li at 2.17 Å
O ×4 at 0.0833 0.3988 0.1779; neighbours 1 P at 1.54 Å, 1 V at 1.96 Å, 1 Li at 2.45 Å
O ×4 at 0.1542 0.3687 0.6781; neighbours 1 P at 1.54 Å, 1 V at 1.94 Å
O ×4 at 0.1945 0.2711 0.3283; neighbours 1 P at 1.52 Å, 1 V at 1.88 Å
O ×4 at 0.1551 0.5256 0.5330; neighbours 1 P at 1.46 Å
O ×4 at 0.2722 0.3662 0.8170; neighbours 1 P at 1.52 Å, 1 V at 1.88 Å
O ×4 at 0.2332 0.4084 0.1830; neighbours 1 P at 1.66 Å, 1 V at 1.72 Å
O ×4 at 0.6232 0.3999 0.9317; neighbours 1 P at 1.49 Å, 2 Li at 1.94–1.95 Å
O ×4 at 0.3351 0.4002 0.3346; neighbours 1 P at 1.54 Å, 1 V at 1.91 Å, 1 Li at 1.94 Å
O ×4 at 0.6593 0.4064 0.1586; neighbours 1 P at 1.52 Å, 1 Li at 1.95 Å, 1 V at 2.02 Å
O ×4 at 0.9210 0.8389 0.5612; neighbours 1 P at 1.48 Å, 2 Li at 1.89–2.00 Å
O ×4 at 0.7362 0.3702 0.6842; neighbours 1 P at 1.54 Å, 1 V at 1.83 Å
O ×4 at 0.3881 0.4382 0.7191; neighbours 2 P at 1.59–1.61 Å
O ×4 at 0.7773 0.4097 0.2894; neighbours 1 P at 1.61 Å, 1 V at 1.76 Å
O ×4 at 0.7969 0.2407 0.1426; neighbours 1 P at 1.51 Å, 1 V at 1.92 Å
O ×4 at 0.9115 0.1047 0.3957; neighbours 1 P at 1.47 Å, 1 Li at 1.84 Å
O ×4 at 0.8687 0.2230 0.6722; neighbours 1 P at 1.55 Å, 1 V at 1.82 Å
O ×4 at 0.8355 0.3567 0.8359; neighbours 1 P at 1.54 Å, 1 V at 2.01 Å, 1 Li at 2.24 Å
O ×4 at 0.7885 0.4687 0.4584; neighbours 1 P at 1.48 Å, 1 Li at 1.96 Å
O ×4 at 0.9158 0.4316 0.3678; neighbours 1 P at 1.54 Å, 1 V at 1.99 Å, 1 Li at 2.00 Å
O ×4 at 0.9368 0.2993 0.2072; neighbours 1 P at 1.54 Å, 1 V at 1.80 Å
O ×4 at 0.0072 0.2158 0.7461; neighbours 2 P at 1.59 Å
O ×4 at 0.0072 0.2399 0.9214; neighbours 1 P at 1.48 Å, 2 Li at 1.88–1.90 Å
O ×4 at 0.9480 0.4390 0.6845; neighbours 1 P at 1.50 Å, 1 V at 1.94 Å
Volume 565.6 Å³ per formula unit, formation energy -2.477 eV/atom